# Relaxed crystal structures (computed, machine-learned potential, ±0.05 eV/atom)

CaYPt2
Space group Fm-3m (No. 225), 16 atoms in the conventional cell
Cell: a = 6.892 Å
Ca ×4 at 0.0000 0.5000 0.0000; neighbours 8 Pt at 2.98 Å, 6 Y at 3.45 Å
Y ×4 at 0.5000 0.0000 0.5000; neighbours 8 Pt at 2.98 Å, 6 Ca at 3.45 Å
Pt ×8 at 0.2500 0.7500 0.7500; neighbours 4 Y at 2.98 Å, 4 Ca at 2.98 Å
Volume 81.8 Å³ per formula unit, formation energy -0.950 eV/atom

CaRh2
Space group Fd-3m (No. 227), 24 atoms in the conventional cell, origin choice 2
Cell: a = 7.496 Å
Ca ×8 at 0.3750 0.3750 0.3750; neighbours 12 Rh at 3.11 Å, 4 Ca at 3.25 Å
Rh ×16 at 0.2500 0.7500 0.5000; neighbours 6 Rh at 2.65 Å, 6 Ca at 3.11 Å
Volume 52.7 Å³ per formula unit, formation energy -0.312 eV/atom

CaRh2Sb
Space group R-3m (No. 166), 12 atoms in the conventional cell
Cell: a = 4.447 Å, c = 14.467 Å
Ca ×3 at 0.0000 0.0000 0.5000; neighbours 8 Rh at 2.93–3.19 Å, 6 Sb at 3.52 Å
Sb ×3 at 0.3333 0.6667 0.6667; neighbours 6 Rh at 2.62 Å, 6 Ca at 3.52 Å
Rh ×6 at 0.0000 0.0000 0.7023; neighbours 3 Sb at 2.62 Å, 3 Rh at 2.77 Å, 4 Ca at 2.93–3.19 Å
Volume 82.6 Å³ per formula unit, formation energy -0.515 eV/atom